Na2NiH4Se2O10 polymorphs (computed, machine-learned potential, ±3 kcal/mol)

1) P-1, 199.5 Å³ per formula unit, energy above the lowest 0.0 kcal/mol; a = 5.459 Å, b = 5.899 Å, c = 7.116 Å, α = 108.6 °, β = 98.7 °, γ = 107.4 °
   Na: 8 O at 2.34–2.93 Å
   Ni: 6 O at 2.00–2.10 Å
   H: 1 O at 0.98 Å
   Se: 4 O at 1.62–1.65 Å
   O: 0 to 1 Se at 1.62–1.65 Å, 0 to 1 Ni at 2.00–2.10 Å, 1 to 2 Na at 2.34–2.93 Å, 0 to 2 H at 0.98 Å
2) P1, 258.3 Å³ per formula unit, energy above the lowest 192.5 kcal/mol; a = 6.020 Å, b = 6.428 Å, c = 6.941 Å, α = 97.3 °, β = 97.0 °, γ = 101.2 °
   Na: 5 to 6 O at 2.30–2.73 Å
   Ni: 4 O at 1.70–1.89 Å
   H: 0 to 1 O at 0.99 Å
   Se: 3 O at 1.63–1.76 Å
   O: 0 to 1 Se at 1.63–1.76 Å, 0 to 1 Ni at 1.70–1.89 Å, 0 to 2 Na at 2.30–2.73 Å, 0 to 1 H at 0.99 Å, 0 to 1 O at 1.21 Å

---

Na2NiO3 polymorphs (±4 kJ/mol)

a) C2/m, 60.0 Å³ per formula unit, energy above the lowest 0.0 kJ/mol
   Na: 6 O at 2.22–2.45 Å
   Na: 6 O at 2.20–2.41 Å
   Na: 6 O at 2.19 Å
   Ni: 6 O at 1.92 Å
   O: 2 Ni at 1.93 Å, 4 Na at 2.19–2.35 Å
   O: 2 Ni at 1.92 Å, 4 Na at 2.19–2.45 Å
b) C2/c, 60.0 Å³ per formula unit, energy above the lowest 0.1 kJ/mol
   Na: 6 O at 2.22–2.45 Å
   Na: 6 O at 2.20–2.41 Å
   Na: 6 O at 2.19 Å
   Ni: 6 O at 1.92 Å
   Ni: 6 O at 1.92 Å
   O: 2 Ni at 1.92 Å, 4 Na at 2.19–2.35 Å
   O: 2 Ni at 1.92 Å, 4 Na at 2.19–2.44 Å
   O: 2 Ni at 1.92 Å, 4 Na at 2.19–2.45 Å

---

Na2PtCl6O6 polymorphs (±7 meV/atom)

A) P1, 329.3 Å³ per formula unit, relative energy 0 meV/atom; a = 6.582 Å, b = 6.611 Å, c = 8.757 Å, α = 91.3 °, β = 93.5 °, γ = 119.8 °
   Na: 6 Cl at 2.75–2.82 Å
   Pt: 6 Cl at 2.32 Å
   Cl: 1 Pt at 2.32 Å, 2 Na at 2.75–2.82 Å
   O: 1 O at 1.21 Å

B) P-1, 320.3 Å³ per formula unit, relative energy 145 meV/atom; a = 6.866 Å, b = 6.891 Å, c = 7.375 Å, α = 80.5 °, β = 88.2 °, γ = 68.6 °
   Na: 2 O at 2.29 Å, 6 Cl at 2.82–3.41 Å
   Pt: 6 Cl at 2.31–2.36 Å
   Cl: 0 to 1 O at 1.58 Å, 1 Pt at 2.31–2.36 Å, 2 Na at 2.82–3.41 Å
   O: 0 to 1 Cl at 1.58 Å, 0 to 2 Na at 2.29 Å, 0 to 1 O at 1.21 Å

---

Na2PtO6 polymorphs (±6 kJ/mol)

a) P-31m, 111.4 Å³ per formula unit, energy above the lowest 376.1 kJ/mol
   Na: 6 O at 2.41 Å
   Pt: 6 O at 1.92 Å
   O: 1 Pt at 1.92 Å, 2 Na at 2.41 Å

b) P-1, 107.6 Å³ per formula unit, energy above the lowest 0.0 kJ/mol
   Na: 8 O at 2.31–2.97 Å
   Pt: 6 O at 1.85–2.03 Å
   O: 1 O at 1.42 Å, 1 Pt at 2.03 Å, 3 Na at 2.47–2.97 Å
   O: 1 O at 1.42 Å, 1 Pt at 2.03 Å, 2 Na at 2.43–2.75 Å
   O: 1 Pt at 1.85 Å, 3 Na at 2.31–2.44 Å

---

Na2RuH5N5O12 polymorphs (±4 kcal/mol)

a) C2/m, 284.2 Å³ per formula unit, energy above the lowest 0.0 kcal/mol; a = 12.481 Å, b = 14.301 Å, c = 7.478 Å, β = 121.6 °
   Na: 6 to 10 O at 2.32–3.04 Å
   H: 1 O at 0.96 Å
   Ru: 5 N at 1.76–2.09 Å, 1 O at 1.95 Å
   N: 1 to 2 O at 1.14–1.24 Å, 1 Ru at 1.76–2.09 Å
   O: 0 to 2 H at 0.96 Å, 0 to 1 Ru at 1.95 Å, 0 to 2 Na at 2.32–3.04 Å, 0 to 1 N at 1.14–1.24 Å

b) C2/m, 302.5 Å³ per formula unit, energy above the lowest 224.8 kcal/mol; a = 12.464 Å, b = 14.502 Å, c = 7.480 Å, β = 116.5 °
   Na: 6 to 8 O at 2.39–2.74 Å
   H: 0 to 1 O at 0.97 Å, 0 to 1 H at 0.74 Å
   Ru: 5 N at 1.77–2.12 Å, 1 O at 1.95 Å
   N: 1 to 2 O at 1.14–1.34 Å, 1 Ru at 1.77–2.12 Å
   O: 0 to 1 H at 0.97 Å, 0 to 1 Ru at 1.95 Å, 0 to 2 Na at 2.39–2.74 Å, 0 to 1 N at 1.14–1.34 Å, 0 to 1 O at 1.36 Å

---

Na2RuO3 polymorphs (±0.9 kcal/mol)

a) P-1, 66.1 Å³ per formula unit, relative energy 0.0 kcal/mol; a = 5.340 Å, b = 5.391 Å, c = 10.722 Å, α = 80.3 °, β = 85.3 °, γ = 60.3 °
   Na: 6 O at 2.23–2.49 Å
   Ru: 6 O at 1.97–2.08 Å
   O: 2 Ru at 1.97–2.08 Å, 4 Na at 2.23–2.49 Å
b) C2/m, 66.1 Å³ per formula unit, relative energy 0.0 kcal/mol; a = 5.341 Å, b = 9.367 Å, c = 5.584 Å, β = 108.9 °
   Na: 6 O at 2.23–2.49 Å
   Ru: 6 O at 1.98–2.07 Å
   O: 2 Ru at 1.98–2.07 Å, 4 Na at 2.23–2.49 Å